# Mixtures of solids and their lowest-energy products at 0 K (computed, from a machine-learned potential)

Lu2O3 + Li2O → 2 LiLuO2
Formation energies (kcal/mol): Lu2O3 −458; Li2O −144; LiLuO2 −302.
ΔE = 2×(−302) − 1×(−458) − 1×(−144) = −2 ± 3 kcal/mol

3 ThBr4 + 4 Ho → 3 Th + 4 HoBr3
Formation energies (kcal/mol): ThBr4 −226.2; Ho 0.0; Th 0.0; HoBr3 −187.9.
ΔE = 3×(0.0) + 4×(−187.9) − 3×(−226.2) − 4×(0.0) ≈ −73 ± 9 kcal/mol

Sc2Te3 + CaTe: no products of lower energy found

ZrO2 + CdO: no products of lower energy found

TaCl5 + TmCl3: no products of lower energy found

MgF2 + SmF3: no products of lower energy found

BaBr2 + Pm: no products of lower energy found

PCl3 + Pt: no products of lower energy found

* * *

Nd2Se3 + Mo: no products of lower energy found

CdS + Tc: no products of lower energy found

BiI3 + Er -> Bi + ErI3
Formation energies (kcal/mol): BiI3 -37; Er 0; Bi 0; ErI3 -139.
ΔE = 1×(0) + 1×(-139) − 1×(-37) − 1×(0) = -102 ± 2 kcal/mol

MgSe + Pd: no products of lower energy found

* * *

RhF3 + YbF3: no products of lower energy found
3 PtCl2 + 2 Rh ⟶ 3 Pt + 2 RhCl3   -2.29 ± 0.2 eV
2 VF5 + 5 Mg ⟶ 2 V + 5 MgF2   -27.15 ± 0.3 eV
EuBr2 + Sc: no products of lower energy found
IrCl3 + BaCl2: no products of lower energy found
La2Se3 + PdSe2 ⟶ 2 LaSe2 + PdSe   -0.33 ± 0.2 eV
YI3 + CdI2: no products of lower energy found
CdTe + Sm2Te3: no products of lower energy found
OsTe2 + U ⟶ Os + UTe2   -2.71 ± 0.15 eV
2 PaCl5 + 2 Hg ⟶ Hg2Cl2 + 2 PaCl4   -0.29 ± 0.3 eV